# Crystal structures (calculated, machine-learned potential, ±0.05 eV per atom)

La11Hg45
Space group F-43m (No. 216), 448 atoms in the conventional cell
Cell: a = 21.891 Å
La ×4 at 0.0000 0.0000 0.5000
La ×48 at 0.1743 0.3257 0.0152
La ×4 at 0.2500 0.2500 0.2500
La ×16 at 0.9064 0.5936 0.4064
La ×16 at 0.1615 0.3385 0.6615
Hg ×16 at 0.0838 0.4162 0.0838
Hg ×16 at 0.9109 0.5891 0.9109
Hg ×24 at 0.6535 0.5000 0.5000
Hg ×48 at 0.2961 0.2039 0.3906
Hg ×16 at 0.1639 0.3361 0.1639
Hg ×48 at 0.9385 0.5615 0.2601
Hg ×4 at 0.0000 0.5000 0.5000
Hg ×48 at 0.0456 0.4544 0.6417
Hg ×48 at 0.1734 0.3266 0.5120
Hg ×4 at 0.7500 0.7500 0.7500
Hg ×16 at 0.8274 0.6726 0.8274
Hg ×24 at 0.9120 0.7500 0.7500
Hg ×48 at 0.9152 0.5848 0.7654
Volume 1311.3 Å³ per formula unit, formation energy −26.92 eV per formula unit

Li2Mn3B3O9
Space group P-1 (No. 2), 34 atoms in the conventional cell
Cell: a = 5.038 Å, b = 7.930 Å, c = 9.410 Å, α = 74.86 °, β = 77.00 °, γ = 88.57 °
Li ×2 at 0.7610 0.9676 0.3156; neighbours 4 O at 1.84–2.05 Å
Li ×2 at 0.5788 0.3428 0.0250; neighbours 4 O at 1.86–2.05 Å
Mn ×2 at 0.3264 0.7511 0.5001; neighbours 5 O at 1.87–2.02 Å
Mn ×2 at 0.3114 0.8983 0.1565; neighbours 5 O at 2.03–2.19 Å
Mn ×2 at 0.0168 0.4182 0.1755; neighbours 5 O at 2.07–2.26 Å
B ×2 at 0.7945 0.8848 0.6040; neighbours 3 O at 1.34–1.40 Å
B ×2 at 0.8623 0.8011 0.0505; neighbours 3 O at 1.35–1.39 Å
B ×2 at 0.4738 0.5216 0.2859; neighbours 3 O at 1.36–1.40 Å
O ×2 at 0.6553 0.0240 0.6499; neighbours 1 B at 1.40 Å, 2 Mn at 1.95–2.11 Å, 1 Li at 2.05 Å
O ×2 at 0.0392 0.8406 0.6478; neighbours 1 B at 1.39 Å, 1 Li at 1.99 Å, 2 Mn at 2.02–2.26 Å
O ×2 at 0.7039 0.8028 0.5152; neighbours 1 B at 1.34 Å, 1 Li at 1.95 Å, 1 Mn at 2.00 Å
O ×2 at 0.6305 0.8383 0.9922; neighbours 1 B at 1.39 Å, 1 Li at 1.86 Å, 2 Mn at 2.10–2.17 Å
O ×2 at 0.0332 0.6744 0.0060; neighbours 1 B at 1.39 Å, 1 Li at 1.92 Å, 2 Mn at 2.09–2.22 Å
O ×2 at 0.9109 0.8821 0.1527; neighbours 1 B at 1.35 Å, 1 Li at 1.84 Å, 1 Mn at 2.03 Å
O ×2 at 0.4226 0.4644 0.1688; neighbours 1 B at 1.37 Å, 2 Li at 1.88–2.05 Å, 1 Mn at 2.07 Å
O ×2 at 0.3326 0.6553 0.3296; neighbours 1 B at 1.36 Å, 2 Mn at 1.94–2.19 Å
O ×2 at 0.6963 0.4566 0.3471; neighbours 1 B at 1.40 Å, 2 Mn at 1.87–2.09 Å
Volume 176.7 Å³ per formula unit, formation energy −40.96 eV per formula unit

Pm2RhPt
Space group Fm-3m (No. 225), 16 atoms in the conventional cell
Cell: a = 6.985 Å
Pm ×8 at 0.7500 0.2500 0.7500; neighbours 4 Pt at 3.02 Å, 4 Rh at 3.02 Å, 18 Pm at 3.49–4.94 Å
Pt ×4 at 0.5000 0.5000 0.5000; neighbours 8 Pm at 3.02 Å
Rh ×4 at 0.0000 0.0000 0.0000; neighbours 8 Pm at 3.02 Å
Volume 85.2 Å³ per formula unit, formation energy −3.58 eV per formula unit

Ho2Mn12GaGe11
Space group P6mm (No. 183), 26 atoms in the conventional cell
Cell: a = 5.183 Å, c = 16.270 Å
Ho ×1 at 0.0000 0.0000 0.0015; neighbours 7 Ge at 2.82–2.99 Å, 1 Ga at 2.82 Å, 12 Mn at 3.27–3.32 Å
Ho ×1 at 0.0000 0.0000 0.5010; neighbours 8 Ge at 2.80–2.99 Å, 12 Mn at 3.29 Å
Mn ×3 at 0.5000 0.5000 0.1237; neighbours 4 Ge at 2.52 Å, 4 Mn at 2.59 Å, 2 Ga at 2.72 Å, 2 Ho at 3.27 Å
Mn ×3 at 0.5000 0.5000 0.6258; neighbours 6 Ge at 2.52–2.70 Å, 4 Mn at 2.59 Å, 2 Ho at 3.29 Å
Mn ×3 at 0.5000 0.5000 0.3748; neighbours 6 Ge at 2.53–2.70 Å, 4 Mn at 2.59 Å, 2 Ho at 3.31 Å
Mn ×3 at 0.5000 0.5000 0.8743; neighbours 6 Ge at 2.51–2.70 Å, 4 Mn at 2.59 Å, 2 Ho at 3.32 Å
Ga ×1 at 0.0000 0.0000 0.1749; neighbours 1 Ge at 2.51 Å, 6 Mn at 2.72 Å, 1 Ho at 2.82 Å
Ge ×2 at 0.3333 0.6667 0.5005; neighbours 6 Mn at 2.53 Å, 3 Ho at 2.99 Å
Ge ×2 at 0.3333 0.6667 0.9994; neighbours 6 Mn at 2.52 Å, 3 Ho at 2.99 Å
Ge ×2 at 0.3333 0.6667 0.2481; neighbours 6 Mn at 2.52–2.55 Å
Ge ×2 at 0.3333 0.6667 0.7501; neighbours 6 Mn at 2.51 Å
Ge ×1 at 0.0000 0.0000 0.6732; neighbours 1 Ge at 2.52 Å, 6 Mn at 2.70 Å, 1 Ho at 2.80 Å
Ge ×1 at 0.0000 0.0000 0.3292; neighbours 1 Ga at 2.51 Å, 6 Mn at 2.70 Å, 1 Ho at 2.80 Å
Ge ×1 at 0.0000 0.0000 0.8282; neighbours 1 Ge at 2.52 Å, 6 Mn at 2.70 Å, 1 Ho at 2.82 Å
Volume 378.5 Å³ per formula unit, formation energy −8.74 eV per formula unit

WC4Br2O4
Space group C2/m (No. 12), 44 atoms in the conventional cell
Cell: a = 12.352 Å, b = 10.570 Å, c = 9.010 Å, β = 131.98 °
W ×4 at 0.8968 0.5000 0.7101; neighbours 4 C at 1.99–2.06 Å, 3 Br at 2.62–2.69 Å
C ×4 at 0.7308 0.5000 0.7122; neighbours 1 O at 1.13 Å, 1 W at 2.06 Å
C ×4 at 0.2921 0.5000 0.5704; neighbours 1 O at 1.15 Å, 1 W at 1.99 Å
C ×8 at 0.8931 0.3436 0.5793; neighbours 1 O at 1.14 Å, 1 W at 2.01 Å
Br ×4 at 0.5000 0.1706 0.0000; neighbours 2 W at 2.69 Å
Br ×4 at 0.3472 0.0000 0.1842; neighbours 1 W at 2.62 Å
O ×4 at 0.1349 0.0000 0.7034; neighbours 1 C at 1.13 Å
O ×8 at 0.8926 0.2518 0.5127; neighbours 1 C at 1.14 Å
O ×4 at 0.0998 0.0000 0.2669; neighbours 1 C at 1.15 Å
Volume 218.6 Å³ per formula unit, formation energy −7.73 eV per formula unit

MnIn3
Space group I4/mmm (No. 139), 8 atoms in the conventional cell
Cell: a = 4.353 Å, c = 9.282 Å
Mn ×2 at 0.0000 0.0000 0.0000; neighbours 12 In at 3.08–3.18 Å
In ×4 at 0.5000 0.0000 0.7500; neighbours 8 In at 3.08–3.18 Å, 4 Mn at 3.18 Å
In ×2 at 0.0000 0.0000 0.5000; neighbours 4 Mn at 3.08 Å, 8 In at 3.18 Å
Volume 87.9 Å³ per formula unit, formation energy 0.34 eV per formula unit

# Crystal structure (±0.03 eV/atom)

KMg6BO8
Space group Amm2 (No. 38), 32 atoms in the conventional cell
Cell: a = 6.951 Å, b = 7.381 Å, c = 7.242 Å
K ×2 at 0.0000 0.0000 0.9590; neighbours 6 O at 2.40–2.66 Å
Mg ×2 at 0.0000 0.0000 0.5536; neighbours 4 O at 1.98 Å
Mg ×2 at 0.5000 0.0000 0.5763; neighbours 4 O at 1.93–2.00 Å
Mg ×8 at 0.2629 0.1889 0.2465; neighbours 4 O at 1.96–2.03 Å
B ×2 at 0.5000 0.0000 0.9391; neighbours 4 O at 1.44–1.58 Å
O ×4 at 0.3314 0.0000 0.0540; neighbours 1 B at 1.44 Å, 2 Mg at 2.03 Å, 1 K at 2.40 Å
O ×4 at 0.2595 0.0000 0.4422; neighbours 4 Mg at 1.93–1.99 Å
O ×4 at 0.0000 0.7727 0.6999; neighbours 3 Mg at 1.96–1.98 Å, 2 K at 2.52–2.66 Å
O ×4 at 0.5000 0.8367 0.7974; neighbours 1 B at 1.58 Å, 3 Mg at 2.00 Å
Volume 185.8 Å³ per formula unit, formation energy -2.747 eV/atom